MBi2ClO4 (P4/mmm), M = La, Pr, Nd, Eu, Dy and Er (computed, ±0.03 eV/atom)

LaBi2ClO4: a 3.926 Å; c 8.986 Å; volume per formula unit 138.5 Å³; formation energy from the elements -2.123 eV/atom. PrBi2ClO4: a 3.899 Å; c 8.919 Å; volume per formula unit 135.6 Å³; formation energy from the elements -2.137 eV/atom. NdBi2ClO4: a 3.889 Å; c 8.902 Å; volume per formula unit 134.7 Å³; formation energy from the elements -2.146 eV/atom. EuBi2ClO4: a 3.863 Å; c 8.882 Å; volume per formula unit 132.6 Å³; formation energy from the elements -2.043 eV/atom. DyBi2ClO4: a 3.842 Å; c 8.823 Å; volume per formula unit 130.2 Å³; formation energy from the elements -2.190 eV/atom. ErBi2ClO4: a 3.827 Å; c 8.810 Å; volume per formula unit 129.1 Å³; formation energy from the elements -2.203 eV/atom.